Reactions of Fe2O3 with oxides of group 12 (calculated, ±0.12 eV)

- Zn: reaction ZnO + Fe2O3 = ZnFe2O4, energy per formula unit of product -0.12 eV, change in volume 1.4 %
- Cd: reaction CdO + Fe2O3 = CdFe2O4, energy per formula unit of product 0.03 eV, change in volume 8.7 %
- Hg: reaction HgO + Fe2O3 = HgFe2O4, energy per formula unit of product 0.30 eV, change in volume 2.3 %

* * *

Reactions of FeF3 with fluorides of the alkaline earth metals (±5 kJ/mol)

{"element": "Ca", "reaction": "CaF2 + FeF3 -> CaFeF5", "reaction energy per formula unit formed (kJ/mol)": "6", "change in volume (%)": "9.3"}
{"element": "Sr", "reaction": "SrF2 + FeF3 -> SrFeF5", "reaction energy per formula unit formed (kJ/mol)": "-13", "change in volume (%)": "-5.7"}
{"element": "Ba", "reaction": "BaF2 + FeF3 -> BaFeF5", "reaction energy per formula unit formed (kJ/mol)": "-37", "change in volume (%)": "-2.9"}

* * *

Reactions of Ga2O3 with oxides of the alkaline earth metals (±30 kJ/mol)

element,reaction,reaction energy per formula unit formed (kJ/mol)
Ca,3 CaO + 2 Ga2O3 ⟶ Ca3Ga4O9,-86
Sr,3 SrO + 2 Ga2O3 ⟶ Sr3Ga4O9,-187
Ba,3 BaO + 2 Ga2O3 ⟶ Ba3Ga4O9,-278